# Crystal structures (calculated, from a machine-learned potential, ±5 kJ/mol per atom)

### Er6Al3Si
Space group I4/mcm (No. 140), 80 atoms in the conventional cell
Cell: a = 11.376 Å, c = 15.010 Å
Er ×8 at 0.6689 0.1689 0.0000; neighbours 5 Al at 3.05–3.41 Å, 10 Er at 3.51–3.67 Å
Er ×32 at 0.0637 0.1972 0.6348; neighbours 2 Si at 2.92–3.11 Å, 4 Al at 2.98–3.26 Å, 10 Er at 3.33–4.71 Å
Er ×8 at 0.5000 0.0000 0.1480; neighbours 6 Al at 2.94–3.63 Å, 8 Er at 3.06–4.44 Å
Al ×8 at 0.1193 0.6193 0.0000; neighbours 9 Er at 2.94–3.41 Å
Al ×16 at 0.6778 0.1778 0.2032; neighbours 1 Al at 2.71 Å, 9 Er at 2.98–3.63 Å
Si ×4 at 0.0000 0.0000 0.5000; neighbours 8 Er at 3.11 Å
Si ×4 at 0.0000 0.0000 0.7500; neighbours 8 Er at 2.92 Å
Volume 242.8 Å³ per formula unit, formation energy -450 kJ/mol

### Rb2Cu2Sb2S5
Space group P2_1/c (No. 14), 44 atoms in the conventional cell
Cell: a = 16.330 Å, b = 10.297 Å, c = 6.578 Å, β = 99.91 °
Rb ×4 at 0.9624 0.6411 0.2592; neighbours 8 S at 3.23–4.23 Å
Rb ×4 at 0.5659 0.8819 0.7619; neighbours 8 S at 3.28–3.53 Å
Cu ×4 at 0.7542 0.6384 0.9223; neighbours 4 S at 2.34–2.41 Å
Cu ×4 at 0.8519 0.3514 0.9771; neighbours 3 S at 2.29–2.35 Å, 1 Sb at 2.72 Å
Sb ×4 at 0.7832 0.4623 0.4902; neighbours 3 S at 2.40–2.46 Å
Sb ×4 at 0.6833 0.3515 0.8806; neighbours 3 S at 2.37–2.50 Å, 1 Cu at 2.72 Å
S ×4 at 0.8866 0.3441 0.3299; neighbours 2 Cu at 2.29–2.35 Å, 1 Sb at 2.46 Å, 3 Rb at 3.33–3.36 Å
S ×4 at 0.8710 0.5403 0.8024; neighbours 2 Cu at 2.31–2.41 Å, 1 Sb at 2.43 Å, 4 Rb at 3.29–4.23 Å
S ×4 at 0.6204 0.5540 0.7766; neighbours 1 Sb at 2.37 Å, 1 Cu at 2.39 Å, 4 Rb at 3.41–3.52 Å
S ×4 at 0.7667 0.6544 0.2808; neighbours 2 Cu at 2.34 Å, 1 Sb at 2.40 Å, 2 Rb at 3.23–3.28 Å
S ×4 at 0.5976 0.1925 0.6471; neighbours 2 Sb at 2.47–2.50 Å, 3 Rb at 3.35–3.53 Å
Volume 272.4 Å³ per formula unit, formation energy -761 kJ/mol